# Crystal structures (computed, ±3 kJ/mol per atom)

### MgFe4P4O16
Space group P-1 (No. 2), 25 atoms in the conventional cell
Cell: a = 5.095 Å, b = 8.142 Å, c = 8.655 Å, α = 83.86 °, β = 88.91 °, γ = 78.09 °
Mg ×1 at 0.5000 0.5000 0.5000; neighbours 6 O at 2.02–2.12 Å
Fe ×2 at 0.6205 0.1314 0.5703; neighbours 4 O at 1.95–2.09 Å
Fe ×2 at 0.9442 0.3071 0.0279; neighbours 5 O at 1.85–2.16 Å
P ×2 at 0.0936 0.2609 0.3844; neighbours 4 O at 1.49–1.57 Å
P ×2 at 0.3860 0.2992 0.8633; neighbours 4 O at 1.52–1.56 Å
O ×2 at 0.2580 0.0994 0.4817; neighbours 1 P at 1.57 Å, 2 Fe at 1.95–2.09 Å
O ×2 at 0.2014 0.1738 0.8962; neighbours 1 P at 1.53 Å, 1 Fe at 1.95 Å
O ×2 at 0.0657 0.2045 0.2222; neighbours 1 P at 1.54 Å, 1 Fe at 1.85 Å
O ×2 at 0.6374 0.2470 0.9626; neighbours 1 P at 1.52 Å, 1 Fe at 1.85 Å
O ×2 at 0.2417 0.4013 0.3823; neighbours 1 P at 1.49 Å, 1 Mg at 2.02 Å
O ×2 at 0.8131 0.2984 0.4576; neighbours 1 P at 1.54 Å, 1 Fe at 2.00 Å, 1 Mg at 2.10 Å
O ×2 at 0.4586 0.3218 0.6918; neighbours 1 P at 1.52 Å, 1 Fe at 1.99 Å, 1 Mg at 2.12 Å
O ×2 at 0.2072 0.4617 0.9184; neighbours 1 P at 1.56 Å, 2 Fe at 1.98–2.16 Å
Volume 349.3 Å³ per formula unit, formation energy -5423 kJ/mol

### MgFeVP4O14
Space group P1 (No. 1), 21 atoms in the conventional cell
Cell: a = 4.985 Å, b = 6.942 Å, c = 8.035 Å, α = 91.61 °, β = 90.37 °, γ = 106.52 °
Mg ×1 at 0.2898 0.0564 0.8115; neighbours 5 O at 1.98–2.13 Å
V ×1 at 0.2111 0.7203 0.4821; neighbours 6 O at 1.90–2.13 Å
Fe ×1 at 0.8169 0.2891 0.0111; neighbours 6 O at 1.88–2.19 Å
P ×1 at 0.3860 0.4963 0.8050; neighbours 4 O at 1.49–1.61 Å
P ×1 at 0.2373 0.1028 0.2198; neighbours 4 O at 1.49–1.60 Å
P ×1 at 0.7490 0.8852 0.7415; neighbours 4 O at 1.50–1.57 Å
P ×1 at 0.6239 0.4959 0.3087; neighbours 4 O at 1.51–1.60 Å
O ×1 at 0.9984 0.8494 0.6554; neighbours 1 P at 1.50 Å, 1 V at 2.09 Å, 1 Mg at 2.11 Å
O ×1 at 0.1643 0.9178 0.3189; neighbours 1 P at 1.49 Å, 1 V at 1.98 Å
O ×1 at 0.1609 0.4696 0.9331; neighbours 1 P at 1.50 Å, 1 Fe at 1.93 Å
O ×1 at 0.2880 0.5147 0.6321; neighbours 1 P at 1.49 Å, 1 V at 2.01 Å
O ×1 at 0.4490 0.6405 0.3274; neighbours 1 P at 1.51 Å, 1 V at 1.90 Å
O ×1 at 0.5140 0.9242 0.6395; neighbours 1 P at 1.52 Å, 1 Mg at 2.13 Å, 1 V at 2.13 Å
O ×1 at 0.6150 0.7051 0.8576; neighbours 2 P at 1.57–1.61 Å
O ×1 at 0.4387 0.2716 0.3392; neighbours 2 P at 1.60 Å
O ×1 at 0.4028 0.0874 0.0594; neighbours 1 P at 1.55 Å, 1 Mg at 2.05 Å, 1 Fe at 2.18 Å
O ×1 at 0.5395 0.3340 0.8119; neighbours 1 P at 1.53 Å, 1 Mg at 1.98 Å, 1 Fe at 2.19 Å
O ×1 at 0.7240 0.4968 0.1312; neighbours 1 P at 1.51 Å, 1 Fe at 1.88 Å
O ×1 at 0.8593 0.5290 0.4348; neighbours 1 P at 1.51 Å, 1 V at 1.90 Å
O ×1 at 0.8811 0.0669 0.8563; neighbours 1 P at 1.53 Å, 1 Fe at 2.05 Å, 1 Mg at 2.09 Å
O ×1 at 0.9842 0.1744 0.1817; neighbours 1 P at 1.51 Å, 1 Fe at 1.91 Å
Volume 266.5 Å³ per formula unit, formation energy -5038 kJ/mol